Crystal structure (computed, from a machine-learned potential, ±0.7 kcal/mol per atom)

YScS3
Space group Pnma (No. 62), 20 atoms in the conventional cell
Cell: a = 6.974 Å, b = 9.431 Å, c = 6.336 Å
Y ×4 at 0.1011 0.2500 0.9603; neighbours 8 S at 2.71–3.36 Å
Sc ×4 at 0.0000 0.5000 0.5000; neighbours 6 S at 2.52–2.55 Å
S ×4 at 0.0477 0.7500 0.6438; neighbours 2 Sc at 2.55 Å, 2 Y at 2.71 Å
S ×8 at 0.3161 0.4300 0.6747; neighbours 2 Sc at 2.52–2.55 Å, 3 Y at 2.75–3.36 Å
Volume 104.2 Å³ per formula unit, formation energy -268 kcal/mol